# Crystal structures (computed, machine-learned potential, ±0.05 eV per atom)

### Sn3N
Space group P-1 (No. 2), 8 atoms in the conventional cell
Cell: a = 3.183 Å, b = 7.447 Å, c = 8.177 Å, α = 105.61 °, β = 90.28 °, γ = 102.14 °
Sn ×2 at 0.4115 0.8338 0.1149
Sn ×2 at 0.7189 0.4398 0.2260
Sn ×2 at 0.4040 0.8098 0.5490
N ×2 at 0.3188 0.6416 0.2795
Volume 91.0 Å³ per formula unit, formation energy 0.78 eV per formula unit

---

### Sr4SnN4
Space group P-1 (No. 2), 18 atoms in the conventional cell
Cell: a = 6.381 Å, b = 6.474 Å, c = 9.474 Å, α = 71.53 °, β = 79.35 °, γ = 68.14 °
Sr ×2 at 0.7778 0.5701 0.1723
Sr ×2 at 0.7363 0.2256 0.9784
Sr ×2 at 0.7269 0.4902 0.5684
Sr ×2 at 0.2287 0.9570 0.6108
Sn ×2 at 0.7163 0.8487 0.7553
N ×2 at 0.9789 0.7030 0.6059
N ×2 at 0.9024 0.8285 0.9230
N ×2 at 0.5169 0.6307 0.8065
N ×2 at 0.4943 0.8209 0.3616
Volume 171.8 Å³ per formula unit, formation energy −5.82 eV per formula unit

---

### Sr7SnN6
Space group Pbcn (No. 60), 56 atoms in the conventional cell
Cell: a = 11.691 Å, b = 6.632 Å, c = 14.035 Å
Sr ×8 at 0.5364 0.2307 0.4783
Sr ×8 at 0.7340 0.3458 0.1281
Sr ×8 at 0.7937 0.1036 0.3849
Sr ×4 at 0.5000 0.9396 0.2500
Sn ×4 at 0.5000 0.4339 0.2500
N ×8 at 0.6342 0.2479 0.2961
N ×8 at 0.6651 0.0941 0.0061
N ×8 at 0.9428 0.1188 0.1401
Volume 272.1 Å³ per formula unit, formation energy −8.85 eV per formula unit